# Relaxed crystal structures (computed, from a machine-learned potential, ±5 kJ/mol per atom)

### ScSn2
Space group I4_1/amd (No. 141), 24 atoms in the conventional cell, origin choice 2
Cell: a = 4.211 Å, c = 30.908 Å
Sc ×8 at 0.5000 0.2500 0.9513; neighbours 10 Sn at 3.02–3.29 Å, 6 Sc at 3.67–4.21 Å
Sn ×8 at 0.5000 0.2500 0.7831; neighbours 2 Sn at 2.94 Å, 6 Sc at 3.02–3.29 Å
Sn ×4 at 0.5000 0.2500 0.1250; neighbours 4 Sn at 2.98 Å, 4 Sc at 3.16 Å
Sn ×4 at 0.0000 0.2500 0.8750; neighbours 4 Sn at 2.98 Å, 4 Sc at 3.16 Å
Volume 68.5 Å³ per formula unit, formation energy -153 kJ/mol

---

### SrSc2Te4
Space group Pnma (No. 62), 28 atoms in the conventional cell
Cell: a = 13.114 Å, b = 4.202 Å, c = 15.287 Å
Sr ×4 at 0.2383 0.7500 0.8269; neighbours 8 Te at 3.35–3.59 Å, 3 Sc at 4.08–4.55 Å, 2 Sr at 4.20 Å
Sc ×4 at 0.5542 0.7500 0.8884; neighbours 6 Te at 2.88–2.95 Å, 2 Sr at 4.08–4.25 Å, 2 Sc at 4.20 Å
Sc ×4 at 0.4155 0.2500 0.5940; neighbours 6 Te at 2.88–2.96 Å, 4 Sc at 4.19 Å, 1 Sr at 4.55 Å
Te ×4 at 0.4065 0.2500 0.9262; neighbours 3 Sc at 2.88–2.92 Å, 2 Sr at 3.40 Å
Te ×4 at 0.2022 0.2500 0.6579; neighbours 3 Sc at 2.95–2.96 Å, 2 Sr at 3.36 Å
Te ×4 at 0.1248 0.2500 0.9675; neighbours 3 Sc at 2.90 Å, 2 Sr at 3.35 Å
Te ×4 at 0.0312 0.2500 0.2143; neighbours 3 Sc at 2.88 Å, 2 Sr at 3.48–3.59 Å
Volume 210.6 Å³ per formula unit, formation energy -1088 kJ/mol

---

### SrScTl2
Space group P4mm (No. 99), 4 atoms in the conventional cell
Cell: a = 5.357 Å, c = 3.739 Å
Sr ×1 at 0.5000 0.5000 0.2530; neighbours 8 Tl at 3.26 Å, 2 Sr at 3.74 Å, 4 Sc at 3.79 Å
Sc ×1 at 0.0000 0.0000 0.2436; neighbours 8 Tl at 3.25–3.28 Å, 2 Sc at 3.74 Å, 4 Sr at 3.79 Å
Tl ×2 at 0.5000 0.0000 0.7517; neighbours 4 Sc at 3.25–3.28 Å, 4 Sr at 3.26 Å
Volume 107.3 Å³ per formula unit, formation energy -132 kJ/mol

* * *

# Relaxed crystal structures (±0.07 eV/atom)

TbSc
Space group P-6m2 (No. 187), 2 atoms in the conventional cell
Cell: a = 3.439 Å, c = 5.471 Å
Tb ×1 at 0.3333 0.6667 0.0000; neighbours 6 Sc at 3.38 Å, 6 Tb at 3.44 Å
Sc ×1 at 0.6667 0.3333 0.5000; neighbours 6 Tb at 3.38 Å, 6 Sc at 3.44 Å
Volume 56.1 Å³ per formula unit, formation energy 0.052 eV/atom

ScTc3
Space group Fm-3m (No. 225), 16 atoms in the conventional cell
Cell: a = 6.243 Å
Sc ×4 at 0.5000 0.5000 0.5000; neighbours 14 Tc at 2.70–3.12 Å
Tc ×8 at 0.7500 0.7500 0.7500; neighbours 4 Sc at 2.70 Å, 10 Tc at 2.70–3.12 Å
Tc ×4 at 0.0000 0.0000 0.0000; neighbours 8 Tc at 2.70 Å, 6 Sc at 3.12 Å
Volume 60.8 Å³ per formula unit, formation energy -0.117 eV/atom

Sc3Tc
Space group P6_3/mmc (No. 194), 8 atoms in the conventional cell
Cell: a = 6.198 Å, c = 4.811 Å
Sc ×6 at 0.1710 0.3420 0.2500; neighbours 4 Tc at 2.97–3.10 Å, 8 Sc at 3.02–3.18 Å
Tc ×2 at 0.3333 0.6667 0.7500; neighbours 12 Sc at 2.97–3.10 Å
Volume 80.0 Å³ per formula unit, formation energy -0.043 eV/atom

ScUTc2
Space group Fm-3m (No. 225), 16 atoms in the conventional cell
Cell: a = 6.584 Å
Sc ×4 at 0.0000 0.0000 0.0000; neighbours 8 Tc at 2.85 Å, 6 U at 3.29 Å
U ×4 at 0.5000 0.0000 0.0000; neighbours 8 Tc at 2.85 Å, 6 Sc at 3.29 Å, 12 U at 4.66 Å
Tc ×8 at 0.7500 0.2500 0.2500; neighbours 4 U at 2.85 Å, 4 Sc at 2.85 Å, 6 Tc at 3.29 Å
Volume 71.3 Å³ per formula unit, formation energy -0.224 eV/atom

ScWTc2
Space group Fm-3m (No. 225), 16 atoms in the conventional cell
Cell: a = 6.291 Å
Sc ×4 at 0.5000 0.5000 0.5000; neighbours 8 Tc at 2.72 Å, 6 W at 3.15 Å
Tc ×8 at 0.2500 0.2500 0.2500; neighbours 4 W at 2.72 Å, 4 Sc at 2.72 Å, 6 Tc at 3.15 Å
W ×4 at 0.0000 0.5000 0.5000; neighbours 8 Tc at 2.72 Å, 6 Sc at 3.15 Å
Volume 62.2 Å³ per formula unit, formation energy -0.213 eV/atom

Sc2TcZn
Space group Fm-3m (No. 225), 16 atoms in the conventional cell
Cell: a = 6.539 Å
Sc ×8 at 0.2500 0.7500 0.7500; neighbours 4 Zn at 2.83 Å, 4 Tc at 2.83 Å, 6 Sc at 3.27 Å
Zn ×4 at 0.0000 0.0000 0.0000; neighbours 8 Sc at 2.83 Å, 6 Tc at 3.27 Å
Tc ×4 at 0.5000 0.5000 0.5000; neighbours 8 Sc at 2.83 Å, 6 Zn at 3.27 Å
Volume 69.9 Å³ per formula unit, formation energy -0.260 eV/atom

Sc2Te3
Space group P-1 (No. 2), 20 atoms in the conventional cell
Cell: a = 7.077 Å, b = 7.078 Å, c = 13.624 Å, α = 80.08 °, β = 85.00 °, γ = 60.02 °
Sc ×1 at 0.0000 0.0000 0.0000; neighbours 6 Te at 2.90 Å, 8 Sc at 4.05–4.13 Å
Sc ×2 at 0.6636 0.6633 1.0000; neighbours 6 Te at 2.90 Å, 8 Sc at 4.01–4.13 Å
Sc ×2 at 0.6674 0.2506 0.2455; neighbours 6 Te at 2.86–2.90 Å, 4 Sc at 3.52–4.05 Å
Sc ×2 at 0.6665 0.1643 0.5076; neighbours 6 Te at 2.88–2.95 Å, 7 Sc at 3.52–4.09 Å
Sc ×1 at 0.0000 0.5000 0.5000; neighbours 6 Te at 2.89 Å, 6 Sc at 4.09 Å
Te ×2 at 0.9938 0.8766 0.3736; neighbours 4 Sc at 2.88–2.95 Å
Te ×2 at 0.9975 0.7086 0.8744; neighbours 4 Sc at 2.87–2.91 Å
Te ×2 at 0.6722 0.5353 0.3736; neighbours 4 Sc at 2.88–2.95 Å
Te ×2 at 0.6699 0.3724 0.8716; neighbours 4 Sc at 2.86–2.90 Å
Te ×2 at 0.3349 0.2134 0.3736; neighbours 4 Sc at 2.88–2.95 Å
Te ×2 at 0.3340 0.0440 0.8744; neighbours 4 Sc at 2.87–2.91 Å
Volume 145.6 Å³ per formula unit, formation energy -1.431 eV/atom

Sc3Te4
Space group R3m (No. 160), 21 atoms in the conventional cell
Cell: a = 4.094 Å, c = 40.625 Å
Sc ×3 at 0.0000 0.0000 0.0056; neighbours 6 Te at 2.82–3.01 Å, 6 Sc at 4.09 Å
Sc ×3 at 0.3333 0.6667 0.1612; neighbours 6 Te at 2.81–3.03 Å, 7 Sc at 3.61–4.09 Å
Sc ×3 at 0.3333 0.6667 0.2502; neighbours 6 Te at 2.92 Å, 7 Sc at 3.61–4.09 Å
Te ×3 at 0.6667 0.3333 0.0435; neighbours 3 Sc at 2.82 Å
Te ×3 at 0.0000 0.0000 0.2929; neighbours 6 Sc at 2.93–3.01 Å
Te ×3 at 0.6667 0.3333 0.2079; neighbours 6 Sc at 2.92–3.03 Å
Te ×3 at 0.0000 0.0000 0.1239; neighbours 3 Sc at 2.81 Å
Volume 196.5 Å³ per formula unit, formation energy -1.342 eV/atom